Crystal structure (calculated, machine-learned potential, ±5 kJ/mol per atom)

### Ba3Sn2P4
Space group P2_1/c (No. 14), 36 atoms in the conventional cell
Cell: a = 7.858 Å, b = 19.389 Å, c = 7.707 Å, β = 112.47 °
Ba ×4 at 0.2629 0.9407 0.5089; neighbours 6 P at 3.16–3.39 Å, 3 Sn at 3.81–4.32 Å, 9 Ba at 4.13–4.83 Å
Ba ×4 at 0.7908 0.6826 0.9925; neighbours 6 P at 3.24–3.42 Å, 3 Sn at 3.80–4.32 Å, 8 Ba at 4.37–4.89 Å
Ba ×4 at 0.2604 0.4341 0.5128; neighbours 6 P at 3.23–3.44 Å, 3 Sn at 3.68–4.41 Å, 9 Ba at 4.13–4.89 Å
Sn ×4 at 0.6842 0.2423 0.1053; neighbours 3 P at 2.54–2.57 Å, 1 Sn at 2.78 Å, 3 Ba at 3.80–4.27 Å
Sn ×4 at 0.2100 0.8776 0.0230; neighbours 3 P at 2.49–2.60 Å, 1 Sn at 2.78 Å, 6 Ba at 3.68–4.41 Å
P ×4 at 0.0416 0.6819 0.7147; neighbours 2 Sn at 2.54–2.60 Å, 4 Ba at 3.25–3.42 Å
P ×4 at 0.5053 0.0649 0.7557; neighbours 1 Sn at 2.50 Å, 5 Ba at 3.20–3.30 Å
P ×4 at 0.0017 0.5537 0.2525; neighbours 1 Sn at 2.49 Å, 5 Ba at 3.16–3.27 Å
P ×4 at 0.5095 0.7983 0.7103; neighbours 2 Sn at 2.56 Å, 4 Ba at 3.27–3.44 Å
Volume 271.3 Å³ per formula unit, formation energy -810 kJ/mol